## Crystal structure (computed, ±0.05 eV per atom)

### HgH2NCl
Space group Pmma (No. 51), 10 atoms in the conventional cell
Cell: a = 6.720 Å, b = 4.333 Å, c = 5.087 Å
Hg ×2; neighbours 2 N at 2.07 Å, 4 Cl at 3.08 Å
H ×4; neighbours 1 N at 1.02 Å
N ×2; neighbours 2 H at 1.02 Å, 2 Hg at 2.07 Å
Cl ×2; neighbours 4 Hg at 3.08 Å
Volume 74.1 Å³ per formula unit, formation energy -1.94 eV per formula unit